Crystal structures (calculated, ±0.05 eV/atom)

### PmEr3
Space group Pm-3m (No. 221), 4 atoms in the conventional cell
Cell: a = 4.960 Å
Pm ×1 at 0.0000 0.0000 0.0000
Er ×3 at 0.0000 0.5000 0.5000
Volume 122.0 Å³ per formula unit, formation energy 0.029 eV/atom

### PmEr3
Space group P6_3/mmc (No. 194), 8 atoms in the conventional cell
Cell: a = 7.100 Å, c = 5.641 Å
Pm ×2 at 0.3333 0.6667 0.7500
Er ×6 at 0.1657 0.3313 0.2500
Volume 123.1 Å³ per formula unit, formation energy 0.005 eV/atom

### Pm3Er
Space group Pm-3m (No. 221), 4 atoms in the conventional cell
Cell: a = 5.025 Å
Pm ×3 at 0.0000 0.5000 0.5000
Er ×1 at 0.0000 0.0000 0.0000
Volume 126.8 Å³ per formula unit, formation energy 0.019 eV/atom

### PmErTl2
Space group Fm-3m (No. 225), 16 atoms in the conventional cell
Cell: a = 7.542 Å
Pm ×4 at 0.5000 0.5000 0.0000
Er ×4 at 0.5000 0.5000 0.5000
Tl ×8 at 0.2500 0.2500 0.2500
Volume 107.2 Å³ per formula unit, formation energy -0.528 eV/atom